Relaxed crystal structure (computed, machine-learned potential, ±0.7 kcal/mol per atom)

### Li4Ni3O6F
Space group C2/m (No. 12), 28 atoms in the conventional cell
Cell: a = 9.038 Å, b = 4.028 Å, c = 6.287 Å, β = 96.63 °
Li ×4; neighbours 5 O at 1.96–2.31 Å, 1 F at 2.01 Å
Li ×4; neighbours 5 O at 2.01–2.17 Å, 1 F at 2.07 Å
Ni ×4; neighbours 6 O at 1.86–2.02 Å
Ni ×2; neighbours 4 O at 1.98–2.04 Å, 2 F at 2.01 Å
O ×4; neighbours 2 Ni at 1.86–1.98 Å, 4 Li at 2.00–2.07 Å
O ×4; neighbours 3 Ni at 1.88–2.02 Å, 3 Li at 1.96–2.31 Å
O ×4; neighbours 3 Ni at 1.87–2.04 Å, 3 Li at 2.03–2.17 Å
F ×2; neighbours 4 Li at 2.01–2.07 Å, 2 Ni at 2.01 Å
Volume 113.7 Å³ per formula unit, formation energy -557 kcal/mol